# J3P4O16, J = V, Cr, Fe and Ni, space group P2_1 (No. 4) (calculated, ±0.03 eV per atom)

V3P4O16: a 7.531 Å; b 7.340 Å; c 10.078 Å; β 93.8 °; J–O distance 1.69 Å; energy of formation -53.56 eV per formula unit. Cr3P4O16: a 7.326 Å; b 7.506 Å; c 9.907 Å; β 94.6 °; J–O distance 1.74 Å; energy of formation -48.38 eV per formula unit. Fe3P4O16: a 7.579 Å; b 7.549 Å; c 10.268 Å; β 94.9 °; J–O distance 1.81 Å; energy of formation -42.76 eV per formula unit. Ni3P4O16: a 7.302 Å; b 7.310 Å; c 9.673 Å; β 91.2 °; J–O distance 1.78 Å; energy of formation -35.38 eV per formula unit.

---

# Reaction energies between solids at 0 K

P2O5 + 3 HgO → Hg3P2O8   -2.76 ± 0.2 eV
3 CsBr + 2 YBr3 → Cs3Y2Br9   -0.99 ± 0.1 eV
2 PbO + MoO3 → Pb2MoO5   -0.92 ± 0.13 eV